Mixtures of solids and their lowest-energy products at 0 K (computed, from a machine-learned potential)

NdI3 + ThI4: no products of lower energy found

2 US3 + 3 Mn = 3 MnS + U2S3
Formation energies (kJ/mol): US3 -549.1; Mn 0.0; MnS -218.6; U2S3 -930.1.
ΔE = 3×(-218.6) + 1×(-930.1) − 2×(-549.1) − 3×(0.0) ≈ -488 ± 90 kJ/mol

K2Se + Rh2Se3: no products of lower energy found

2 TlF + Ca = 2 Tl + CaF2
Formation energies (kJ/mol): TlF -326; Ca 0; Tl 0; CaF2 -1233.
ΔE = 2×(0) + 1×(-1233) − 2×(-326) − 1×(0) = -581 ± 10 kJ/mol

GaBr3 + NdBr3: no products of lower energy found

Hg2I2 + Mn = 2 Hg + MnI2
Formation energies (kJ/mol): Hg2I2 -115; Mn 0; Hg 0; MnI2 -260.
ΔE = 2×(0) + 1×(-260) − 1×(-115) − 1×(0) = -145 ± 10 kJ/mol

FeF2 + 2 Rb = Fe + 2 RbF
Formation energies (kJ/mol): FeF2 -714.0; Rb 0.0; Fe 0.0; RbF -557.6.
ΔE = 1×(0.0) + 2×(-557.6) − 1×(-714.0) − 2×(0.0) ≈ -401 ± 10 kJ/mol

SrTe + Ho: no products of lower energy found